# Polymorphs of K2SnCl6 (calculated, ±6 kJ/mol)

1) Fm-3m, 238.4 Å³ per formula unit, energy above the lowest 5.4 kJ/mol; a = 9.844 Å
   K (0.250, 0.750, 0.250): 12 Cl at 3.48 Å
   Sn (0.000, 0.500, 0.500): 6 Cl at 2.42 Å
   Cl (0.000, 0.000, 0.755): 1 Sn at 2.42 Å, 4 K at 3.48 Å

2) P4/mnc, 239.4 Å³ per formula unit, energy above the lowest 1.8 kJ/mol; a = 6.881 Å, c = 10.113 Å
   K (0.000, 0.500, 0.250): 12 Cl at 3.23–3.81 Å
   Sn (0.500, 0.500, 0.500): 6 Cl at 2.42 Å
   Cl (0.500, 0.500, 0.260): 1 Sn at 2.43 Å, 4 K at 3.44 Å
   Cl (0.712, 0.798, 0.000): 1 Sn at 2.42 Å, 4 K at 3.23–3.81 Å

3) P2_1/c, 241.5 Å³ per formula unit, energy above the lowest 0.0 kJ/mol; a = 6.955 Å, b = 7.050 Å, c = 12.010 Å, β = 124.9 °
   K (0.737, 0.454, 0.249): 10 Cl at 3.15–3.90 Å
   Sn (0.000, 0.500, 0.000): 6 Cl at 2.42 Å
   Cl (0.772, 0.722, 0.475): 1 Sn at 2.43 Å, 3 K at 3.20–3.40 Å
   Cl (0.692, 0.203, 0.470): 1 Sn at 2.43 Å, 3 K at 3.15–3.37 Å
   Cl (0.814, 0.002, 0.257): 1 Sn at 2.42 Å, 4 K at 3.19–3.90 Å

# M2SnCl6, M = K, Rb and Cs, space group Fm-3m (No. 225) (±0.7 kcal/mol per atom)

| compound | a (Å) | energy of formation (kcal/mol) |
| --- | --- | --- |
| K2SnCl6 | 9.844 | -358 |
| Rb2SnCl6 | 9.970 | -368 |
| Cs2SnCl6 | 10.228 | -378 |